## Relaxed crystal structures (computed, from a machine-learned potential, ±0.05 eV/atom)

### Li4Fe3Nb3Sb2O16
Space group P1 (No. 1), 28 atoms in the conventional cell
Cell: a = 6.027 Å, b = 6.120 Å, c = 10.422 Å, α = 90.93 °, β = 90.32 °, γ = 119.08 °
Li ×1 at 0.6690 0.3369 0.8919
Li ×1 at 0.0041 0.0003 0.0044
Li ×1 at 0.9945 0.0002 0.4873
Li ×1 at 0.3422 0.6837 0.3925
Nb ×1 at 0.8195 0.6463 0.2320
Nb ×1 at 0.1636 0.8090 0.7103
Nb ×1 at 0.6728 0.8300 0.7253
Fe ×1 at 0.3433 0.1704 0.2197
Fe ×1 at 0.8299 0.1671 0.2195
Fe ×1 at 0.1683 0.3339 0.7020
Sb ×1 at 0.6380 0.2842 0.4997
Sb ×1 at 0.3170 0.6485 0.0274
O ×1 at 0.3027 0.1235 0.5919
O ×1 at 0.5292 0.0455 0.3439
O ×1 at 0.6864 0.3545 0.1103
O ×1 at 0.9873 0.9895 0.3100
O ×1 at 0.9976 0.9916 0.8186
O ×1 at 0.8266 0.1324 0.5987
O ×1 at 0.5259 0.5199 0.3290
O ×1 at 0.9850 0.5036 0.3252
O ×1 at 0.1518 0.3145 0.1139
O ×1 at 0.8631 0.7261 0.6071
O ×1 at 0.0057 0.5257 0.8082
O ×1 at 0.5111 0.5210 0.8012
O ×1 at 0.3502 0.6910 0.6036
O ×1 at 0.1517 0.8282 0.1098
O ×1 at 0.4914 0.9833 0.8128
O ×1 at 0.6718 0.8392 0.1116
Volume 335.9 Å³ per formula unit, formation energy -2.157 eV/atom

### MgCoNi4O8
Space group C2 (No. 5), 28 atoms in the conventional cell
Cell: a = 9.985 Å, b = 5.710 Å, c = 5.017 Å, β = 108.32 °
Mg ×2 at 0.0000 0.7332 0.0000
Co ×2 at 0.0000 0.9831 0.5000
Ni ×4 at 0.7501 0.2327 0.5003
Ni ×2 at 0.0000 0.2325 0.0000
Ni ×2 at 0.0000 0.4827 0.5000
O ×4 at 0.1053 0.2341 0.7115
O ×4 at 0.8935 0.7311 0.2923
O ×4 at 0.8849 0.4804 0.7299
O ×4 at 0.8849 0.9855 0.7310
Volume 135.8 Å³ per formula unit, formation energy -1.400 eV/atom

### Gd2CdHg
Space group Fm-3m (No. 225), 16 atoms in the conventional cell
Cell: a = 7.422 Å
Gd ×8 at 0.2500 0.2500 0.7500
Cd ×4 at 0.0000 0.0000 0.0000
Hg ×4 at 0.0000 0.5000 0.0000
Volume 102.2 Å³ per formula unit, formation energy -0.495 eV/atom
Same arrangement of atoms: Pm2CuGa, LiCa2Mg, Lu2ZnAl, Eu2TlIn

### ZnH14C2P2N6O6
Space group Fdd2 (No. 43), 248 atoms in the conventional cell
Cell: a = 11.546 Å, b = 15.038 Å, c = 14.335 Å
Zn ×8 at 0.5000 0.5000 0.8299
P ×16 at 0.8797 0.3283 0.4076
H ×16 at 0.5456 0.5699 0.5071
H ×16 at 0.2318 0.5845 0.2101
H ×16 at 0.4401 0.7483 0.1907
H ×16 at 0.9976 0.2896 0.5853
H ×16 at 0.7663 0.3611 0.4012
H ×16 at 0.5725 0.4195 0.0186
H ×16 at 0.1983 0.4669 0.5675
C ×16 at 0.6334 0.3613 0.1368
N ×16 at 0.5376 0.6140 0.4543
N ×16 at 0.0571 0.2952 0.6369
N ×16 at 0.6316 0.4230 0.0708
O ×16 at 0.8821 0.2726 0.4979
O ×16 at 0.9042 0.2737 0.3222
O ×16 at 0.9585 0.4091 0.4196
Volume 311.1 Å³ per formula unit, formation energy -0.853 eV/atom

### Co4OF11
Space group P1 (No. 1), 16 atoms in the conventional cell
Cell: a = 4.897 Å, b = 5.285 Å, c = 7.184 Å, α = 94.37 °, β = 91.63 °, γ = 90.17 °
Co ×1 at 0.4901 0.5012 0.9870
Co ×1 at 0.9969 0.0017 0.0023
Co ×1 at 0.5088 0.4982 0.4850
Co ×1 at 0.0022 0.9992 0.5013
O ×1 at 0.3801 0.4984 0.7714
F ×1 at 0.8737 0.0009 0.2585
F ×1 at 0.1909 0.3147 0.0660
F ×1 at 0.6236 0.5054 0.2349
F ×1 at 0.2997 0.8214 0.0669
F ×1 at 0.8095 0.3183 0.5618
F ×1 at 0.3168 0.1867 0.4387
F ×1 at 0.6887 0.8093 0.5608
F ×1 at 0.1925 0.6787 0.4462
F ×1 at 0.6934 0.1782 0.9372
F ×1 at 0.8058 0.6853 0.9358
F ×1 at 0.1272 0.0024 0.7462
Volume 185.3 Å³ per formula unit, formation energy -1.856 eV/atom

### TcC
Space group R3m (No. 160), 6 atoms in the conventional cell
Cell: a = 3.417 Å, c = 6.609 Å
Tc ×3 at 0.3333 0.6667 0.7012
C ×3 at 0.3333 0.6667 0.3822
Volume 22.3 Å³ per formula unit, formation energy 0.466 eV/atom

### Na2CoP2O7
Space group C2/c (No. 15), 48 atoms in the conventional cell
Cell: a = 14.617 Å, b = 5.717 Å, c = 8.141 Å, β = 115.35 °
Na ×8 at 0.2320 0.8626 0.2999
Co ×4 at 0.5000 0.5000 0.0000
P ×8 at 0.3934 0.8463 0.1532
O ×4 at 0.0000 0.4824 0.2500
O ×8 at 0.1887 0.5245 0.3976
O ×8 at 0.3898 0.6687 0.2917
O ×8 at 0.1040 0.7783 0.0103
Volume 153.7 Å³ per formula unit, formation energy -2.351 eV/atom

### Ba2Sn3Sb6
Space group Pnma (No. 62), 44 atoms in the conventional cell
Cell: a = 13.289 Å, b = 4.393 Å, c = 24.601 Å
Ba ×4 at 0.0477 0.7500 0.5787
Ba ×4 at 0.1299 0.7500 0.8907
Sn ×4 at 0.8182 0.7500 0.9028
Sn ×4 at 0.1972 0.7500 0.2328
Sn ×4 at 0.4584 0.2500 0.2501
Sb ×4 at 0.0710 0.2500 0.9966
Sb ×4 at 0.9338 0.2500 0.8561
Sb ×4 at 0.3388 0.2500 0.9224
Sb ×4 at 0.2002 0.2500 0.4983
Sb ×4 at 0.1545 0.2500 0.3017
Sb ×4 at 0.1137 0.2500 0.6836
Volume 359.0 Å³ per formula unit, formation energy -0.512 eV/atom


## Relaxed crystal structure (±0.03 eV per atom)

### K4In2Si8O21
Space group P2_1/c (No. 14), 70 atoms in the conventional cell
Cell: a = 8.333 Å, b = 11.483 Å, c = 13.328 Å, β = 128.32 °
K ×4 at 0.7782 0.3583 0.2950; neighbours 9 O at 2.75–3.42 Å
K ×4 at 0.2012 0.4682 0.1930; neighbours 9 O at 2.66–3.23 Å
In ×4 at 0.7404 0.6672 0.0405; neighbours 6 O at 2.05–2.82 Å
Si ×4 at 0.3113 0.4584 0.4960; neighbours 4 O at 1.58–1.64 Å
Si ×4 at 0.3882 0.3267 0.7142; neighbours 4 O at 1.58–1.64 Å
Si ×4 at 0.7078 0.3689 0.9984; neighbours 4 O at 1.59–1.65 Å
Si ×4 at 0.9766 0.3356 0.6662; neighbours 4 O at 1.59–1.64 Å
O ×4 at 0.8483 0.0663 0.0547; neighbours 2 Si at 1.63 Å, 2 K at 3.25–3.42 Å
O ×4 at 0.4402 0.8496 0.4658; neighbours 1 Si at 1.59 Å, 1 In at 2.05 Å, 1 K at 2.75 Å
O ×4 at 0.7812 0.8590 0.7660; neighbours 2 Si at 1.63 Å, 1 In at 2.82 Å, 1 K at 3.27 Å
O ×4 at 0.4006 0.4400 0.6443; neighbours 2 Si at 1.64 Å, 2 K at 2.81–3.12 Å
O ×4 at 0.0396 0.8463 0.7214; neighbours 1 Si at 1.59 Å, 1 In at 2.14 Å, 2 K at 2.67–2.88 Å
O ×4 at 0.0851 0.7108 0.9048; neighbours 2 Si at 1.62–1.65 Å, 1 K at 2.79 Å
O ×4 at 0.2127 0.9977 0.4913; neighbours 1 Si at 1.59 Å, 1 In at 2.08 Å, 2 K at 2.75–2.78 Å
O ×4 at 0.6585 0.7908 0.3608; neighbours 1 Si at 1.58 Å, 1 In at 2.10 Å, 2 K at 2.66–2.96 Å
O ×4 at 0.2016 0.1534 0.9098; neighbours 1 Si at 1.58 Å, 1 In at 2.13 Å, 2 K at 2.85–3.21 Å
O ×4 at 0.3917 0.8179 0.6452; neighbours 2 Si at 1.62–1.65 Å, 2 K at 2.85–3.20 Å
O ×2 at 0.5000 0.5000 0.5000; neighbours 2 Si at 1.61 Å, 2 K at 3.23 Å
Volume 500.3 Å³ per formula unit, formation energy −100.70 eV per formula unit